Solid-state reactions, energies at 0 K (calculated)

5 P2O5 + Bi2O3 → 2 BiP5O14   -5.41 ± 0.7 eV
PdF4 + ZnF2 → ZnPdF6   -0.51 ± 0.06 eV
ZrF4 + ErF3 → ErZrF7   0.09 ± 0.07 eV
5 HfS2 + 6 BaS → Ba6Hf5S16   -1.70 ± 0.6 eV
TiO2 + Pr2O3 → Pr2TiO5   -0.92 ± 0.13 eV
Cr2S3 + 3 Ce2S3 → 2 Ce3CrS6   -0.06 ± 0.5 eV